## Crystal structure (computed, ±0.03 eV per atom)

NiTbO3
Space group Pm-3m (No. 221), 5 atoms in the conventional cell
Cell: a = 3.715 Å
Tb ×1 at 0.5000 0.5000 0.5000
Ni ×1 at 0.0000 0.0000 0.0000
O ×3 at 0.0000 0.0000 0.5000
Volume 51.3 Å³ per formula unit, formation energy -11.72 eV per formula unit
Same arrangement of atoms: EuIrO3, BaInO3, BaFeO3, LaTaO3